# Relaxed crystal structures (computed, machine-learned potential, ±0.03 eV per atom)

Li3CoCPO7
Space group P2_1 (No. 4), 26 atoms in the conventional cell
Cell: a = 4.968 Å, b = 6.410 Å, c = 8.279 Å, β = 91.63 °
Li ×2 at 0.4646 0.4821 0.9946; neighbours 5 O at 2.00–2.09 Å
Li ×2 at 0.0822 0.7839 0.1838; neighbours 5 O at 1.94–2.47 Å
Li ×2 at 0.0575 0.6012 0.5295; neighbours 4 O at 1.92–2.30 Å
Co ×2 at 0.4535 0.2600 0.2773; neighbours 5 O at 1.98–2.10 Å
P ×2 at 0.5436 0.7527 0.3371; neighbours 4 O at 1.53 Å
C ×2 at 0.9667 0.2599 0.1243; neighbours 3 O at 1.28 Å
O ×2 at 0.1392 0.2895 0.0151; neighbours 1 C at 1.28 Å, 2 Li at 1.95–2.05 Å
O ×2 at 0.7152 0.2433 0.0836; neighbours 1 C at 1.29 Å, 3 Li at 2.00–2.47 Å, 1 Co at 2.10 Å
O ×2 at 0.4252 0.9386 0.2404; neighbours 1 P at 1.54 Å, 2 Li at 2.02–2.05 Å, 1 Co at 2.09 Å
O ×2 at 0.4623 0.5640 0.2317; neighbours 1 P at 1.54 Å, 1 Co at 1.99 Å, 2 Li at 2.03–2.38 Å
O ×2 at 0.0413 0.2444 0.2732; neighbours 1 C at 1.28 Å, 1 Li at 1.95 Å, 1 Co at 2.05 Å
O ×2 at 0.8477 0.7759 0.3671; neighbours 1 P at 1.53 Å, 3 Li at 1.94–2.30 Å
O ×2 at 0.4024 0.7297 0.4987; neighbours 1 P at 1.54 Å, 1 Li at 1.92 Å, 1 Co at 1.98 Å
Volume 131.8 Å³ per formula unit, formation energy -28.49 eV per formula unit

---

PICl6
Space group P-42_1m (No. 113), 16 atoms in the conventional cell
Cell: a = 9.205 Å, c = 5.620 Å
P ×2 at 0.5000 0.5000 0.5000; neighbours 4 Cl at 1.94 Å
I ×2 at 0.0000 0.5000 0.1688; neighbours 2 Cl at 2.55 Å
Cl ×4 at 0.3038 0.8038 0.8333; neighbours 1 I at 2.55 Å
Cl ×8 at 0.6460 0.5844 0.7069; neighbours 1 P at 1.94 Å
Volume 238.1 Å³ per formula unit, formation energy -5.16 eV per formula unit

* * *

# RP in Fm-3m (No. 225): R = La, Ce, Pr, Nd, Sm, Ho and Er (±0.05 eV/atom)

- LaP: a 6.019 Å, volume per formula unit 54.5 Å³, formation energy from the elements -1.732 eV/atom
- CeP: a 5.905 Å, volume per formula unit 51.5 Å³, formation energy from the elements -1.729 eV/atom
- PrP: a 5.870 Å, volume per formula unit 50.6 Å³, formation energy from the elements -1.738 eV/atom
- NdP: a 5.829 Å, volume per formula unit 49.5 Å³, formation energy from the elements -1.747 eV/atom
- SmP: a 5.759 Å, volume per formula unit 47.7 Å³, formation energy from the elements -1.749 eV/atom
- HoP: a 5.607 Å, volume per formula unit 44.1 Å³, formation energy from the elements -1.809 eV/atom
- ErP: a 5.582 Å, volume per formula unit 43.5 Å³, formation energy from the elements -1.819 eV/atom

* * *

# AX4P12, space group Im-3: volume per formula unit in Å³ (±2%)

A \ X  Fe     Ru     Os
La     237.7  260.0  263.1
Ce     234.3  258.5  261.7
Pr     235.3  258.4  261.8
Nd     235.0  258.2  261.5
Eu     235.4  259.2
Tb     233.4  256.8

* * *

# Relaxed crystal structures (±0.03 eV per atom)

Li4ZnP2S8
Space group P1 (No. 1), 45 atoms in the conventional cell
Cell: a = 10.065 Å, b = 10.102 Å, c = 10.109 Å, α = 77.31 °, β = 75.27 °, γ = 65.82 °
Li ×1 at 0.4021 0.6852 0.7628; neighbours 4 S at 2.36–2.40 Å
Li ×1 at 0.5777 0.3371 0.2449; neighbours 4 S at 2.35–2.38 Å
Li ×1 at 0.7583 0.0018 0.7497; neighbours 4 S at 2.37–2.41 Å
Li ×1 at 0.0883 0.3157 0.7437; neighbours 4 S at 2.35–2.37 Å
Li ×1 at 0.1680 0.6663 0.5008; neighbours 4 S at 2.39–2.45 Å
Li ×1 at 0.4960 0.0050 0.5036; neighbours 4 S at 2.36–2.41 Å
Li ×1 at 0.6495 0.6799 0.0096; neighbours 4 S at 2.35–2.43 Å
Li ×1 at 0.0070 0.9886 0.9909; neighbours 4 S at 2.34–2.41 Å
Li ×1 at 0.8344 0.3298 0.4921; neighbours 4 S at 2.34–2.41 Å
Li ×1 at 0.4542 0.3450 0.6228; neighbours 4 S at 2.51–2.59 Å
Li ×1 at 0.7919 0.6668 0.6358; neighbours 4 S at 2.52–2.60 Å
Li ×1 at 0.9534 0.3216 0.1138; neighbours 4 S at 2.47–2.66 Å
Zn ×1 at 0.9156 0.6688 0.2463; neighbours 4 S at 2.33–2.36 Å
Zn ×1 at 0.2606 0.9876 0.2509; neighbours 4 S at 2.31–2.43 Å
Zn ×1 at 0.3415 0.3328 0.0003; neighbours 4 S at 2.30–2.38 Å
P ×1 at 0.5382 0.6691 0.3776; neighbours 4 S at 2.00–2.09 Å
P ×1 at 0.7041 0.3385 0.8695; neighbours 4 S at 2.04 Å
P ×1 at 0.8800 0.9955 0.3694; neighbours 4 S at 2.04 Å
P ×1 at 0.0430 0.6568 0.8769; neighbours 4 S at 1.99–2.09 Å
P ×1 at 0.3849 0.0034 0.8783; neighbours 4 S at 2.00–2.09 Å
P ×1 at 0.2029 0.3356 0.3778; neighbours 4 S at 1.99–2.11 Å
S ×1 at 0.6387 0.5606 0.8327; neighbours 1 P at 2.04 Å, 3 Li at 2.40–2.52 Å
S ×1 at 0.8099 0.2181 0.3200; neighbours 1 P at 2.05 Å, 3 Li at 2.38–2.50 Å
S ×1 at 0.9889 0.8719 0.8234; neighbours 1 P at 1.99 Å, 2 Li at 2.34–2.37 Å
S ×1 at 0.1457 0.5559 0.3186; neighbours 1 P at 2.05 Å, 1 Zn at 2.35 Å, 1 Li at 2.45 Å
S ×1 at 0.4857 0.8901 0.3257; neighbours 1 P at 2.05 Å, 1 Zn at 2.32 Å, 1 Li at 2.39 Å
S ×1 at 0.3106 0.2312 0.8310; neighbours 1 P at 2.09 Å, 1 Zn at 2.32 Å, 2 Li at 2.37–2.57 Å
S ×1 at 0.5277 0.5897 0.2177; neighbours 1 P at 2.00 Å, 2 Li at 2.35 Å
S ×1 at 0.6972 0.2602 0.7030; neighbours 1 P at 2.04 Å, 3 Li at 2.36–2.52 Å
S ×1 at 0.8651 0.9196 0.2038; neighbours 1 P at 2.05 Å, 1 Zn at 2.33 Å, 1 Li at 2.40 Å
S ×1 at 0.0404 0.5699 0.7133; neighbours 1 P at 2.04 Å, 3 Li at 2.37–2.55 Å
S ×1 at 0.3597 0.9370 0.7162; neighbours 1 P at 2.01 Å, 2 Li at 2.36 Å
S ×1 at 0.2030 0.2497 0.2052; neighbours 1 P at 2.11 Å, 2 Zn at 2.38–2.43 Å, 1 Li at 2.66 Å
S ×1 at 0.4064 0.6124 0.5506; neighbours 1 P at 2.04 Å, 3 Li at 2.39–2.51 Å
S ×1 at 0.5785 0.2632 0.0384; neighbours 1 P at 2.05 Å, 1 Zn at 2.30 Å, 1 Li at 2.36 Å
S ×1 at 0.7449 0.9374 0.5392; neighbours 1 P at 2.04 Å, 3 Li at 2.41–2.58 Å
S ×1 at 0.9025 0.5935 0.0465; neighbours 1 P at 2.09 Å, 1 Zn at 2.36 Å, 2 Li at 2.43–2.54 Å
S ×1 at 0.2425 0.9431 0.0429; neighbours 1 P at 2.06 Å, 1 Zn at 2.31 Å, 1 Li at 2.40 Å
S ×1 at 0.0731 0.2628 0.5336; neighbours 1 P at 1.99 Å, 2 Li at 2.34–2.36 Å
S ×1 at 0.4105 0.2601 0.4196; neighbours 1 P at 2.03 Å, 3 Li at 2.35–2.59 Å
S ×1 at 0.5852 0.9310 0.9281; neighbours 1 P at 2.00 Å, 2 Li at 2.35–2.38 Å
S ×1 at 0.7501 0.5906 0.4248; neighbours 1 P at 2.09 Å, 1 Zn at 2.36 Å, 2 Li at 2.41–2.60 Å
S ×1 at 0.9123 0.2476 0.9150; neighbours 1 P at 2.04 Å, 3 Li at 2.35–2.47 Å
S ×1 at 0.2446 0.5837 0.9350; neighbours 1 P at 2.05 Å, 1 Zn at 2.32 Å, 1 Li at 2.40 Å
S ×1 at 0.0835 0.9230 0.4232; neighbours 1 P at 2.05 Å, 1 Zn at 2.35 Å, 1 Li at 2.39 Å
Volume 299.7 Å³ per formula unit, formation energy -14.37 eV per formula unit

---

CsTbP4O12
Space group P2_1 (No. 4), 36 atoms in the conventional cell
Cell: a = 7.017 Å, b = 9.048 Å, c = 8.674 Å, β = 99.93 °
Cs ×2 at 0.1719 0.6650 0.6766; neighbours 12 O at 2.98–4.03 Å
Tb ×2 at 0.3003 0.5016 0.1969; neighbours 8 O at 2.30–2.47 Å
P ×2 at 0.1417 0.1339 0.0406; neighbours 4 O at 1.48–1.59 Å
P ×2 at 0.5576 0.3933 0.8759; neighbours 4 O at 1.48–1.61 Å
P ×2 at 0.8122 0.5749 0.2765; neighbours 4 O at 1.48–1.60 Å
P ×2 at 0.5821 0.7734 0.4339; neighbours 4 O at 1.47–1.61 Å
O ×2 at 0.3468 0.7480 0.0924; neighbours 1 P at 1.48 Å, 1 Tb at 2.45 Å, 1 Cs at 3.68 Å
O ×2 at 0.7067 0.5229 0.8635; neighbours 2 P at 1.59 Å, 1 Cs at 4.03 Å
O ×2 at 0.7814 0.6686 0.1181; neighbours 2 P at 1.59 Å
O ×2 at 0.0457 0.5553 0.9950; neighbours 1 P at 1.48 Å, 1 Tb at 2.33 Å, 1 Cs at 3.20 Å
O ×2 at 0.0171 0.5271 0.3192; neighbours 1 P at 1.49 Å, 1 Tb at 2.42 Å, 2 Cs at 3.34–3.54 Å
O ×2 at 0.5502 0.8993 0.3034; neighbours 2 P at 1.59 Å, 1 Cs at 3.08 Å
O ×2 at 0.5796 0.1653 0.5939; neighbours 1 P at 1.49 Å, 1 Tb at 2.38 Å, 1 Cs at 3.16 Å
O ×2 at 0.6310 0.8457 0.5869; neighbours 1 P at 1.47 Å, 1 Tb at 2.33 Å, 1 Cs at 3.81 Å
O ×2 at 0.4170 0.4466 0.9721; neighbours 1 P at 1.48 Å, 1 Tb at 2.30 Å, 1 Cs at 3.45 Å
O ×2 at 0.2201 0.1990 0.5999; neighbours 2 P at 1.60–1.61 Å, 1 Cs at 3.34 Å
O ×2 at 0.8473 0.7719 0.8675; neighbours 1 P at 1.48 Å, 1 Tb at 2.35 Å, 1 Cs at 3.19 Å
O ×2 at 0.3458 0.9643 0.7366; neighbours 1 P at 1.48 Å, 1 Tb at 2.47 Å, 1 Cs at 2.98 Å
Volume 271.2 Å³ per formula unit, formation energy -50.08 eV per formula unit

* * *

# LiAP2O7 in P2_1 (No. 4): A = Cr, Mo and W (±0.03 eV/atom)

compound,a (Å),b (Å),c (Å),β (°),A–O distance (Å),formation energy (eV/atom)
LiCrP2O7,4.766,7.965,6.906,109.0,1.94,-2.560
LiMoP2O7,4.872,8.360,7.037,109.2,2.07,-2.369
LiWP2O7,4.867,8.431,7.018,108.9,2.08,-2.257

* * *

# LiRPO4 in R3 (No. 146): R = Mn, Fe, Co, Ni, Cu and Zn

| compound | a (Å) | c (Å) | volume per formula unit (Å³) | R–O distance (Å) | formation energy from the elements (eV/atom) |
| --- | --- | --- | --- | --- | --- |
| LiMnPO4 | 13.796 | 9.262 | 84.8 | 2.02 | -2.563 |
| LiFePO4 | 13.666 | 9.197 | 82.6 | 1.98 | -2.353 |
| LiCoPO4 | 13.639 | 9.104 | 81.5 | 1.94 | -2.309 |
| LiNiPO4 | 13.304 | 9.350 | 79.6 | 1.94 | -2.231 |
| LiCuPO4 | 13.546 | 9.056 | 80.0 | 1.88 | -2.110 |
| LiZnPO4 | 13.605 | 9.071 | 80.8 | 1.93 | -2.490 |

* * *

# LiTPO4 in Pc (No. 7): T = Mn, Fe, Co and Cu (±0.7 kcal/mol per atom)

compound: LiMnPO4, LiFePO4, LiCoPO4, LiCuPO4
a (Å): 8.718, 8.616, 8.529, 8.674
b (Å): 5.084, 5.010, 5.011, 4.800
c (Å): 8.449, 8.406, 8.340, 8.383
β (°): 107.9, 106.5, 107.7, 110.2
T–O distance (Å): 2.02, 1.97, 1.95, 1.90
formation energy (kcal/mol): -413, -379, -372, -340

* * *

# Li2JP2O7 in Cmcm (No. 63): J = V, Mn, Co and Ni (±3 kJ/mol per atom)

{"compound": "Li2VP2O7", "a (Å)": "12.523", "b (Å)": "7.181", "c (Å)": "5.754", "J–O distance (Å)": "2.13", "formation energy from the elements (kJ/mol)": "-2916"}
{"compound": "Li2MnP2O7", "a (Å)": "12.467", "b (Å)": "7.379", "c (Å)": "5.731", "J–O distance (Å)": "2.14", "formation energy from the elements (kJ/mol)": "-2963"}
{"compound": "Li2CoP2O7", "a (Å)": "12.487", "b (Å)": "7.330", "c (Å)": "5.573", "J–O distance (Å)": "2.06", "formation energy from the elements (kJ/mol)": "-2762"}
{"compound": "Li2NiP2O7", "a (Å)": "12.471", "b (Å)": "7.273", "c (Å)": "5.537", "J–O distance (Å)": "2.04", "formation energy from the elements (kJ/mol)": "-2736"}

* * *

# Li2AP2O8 in P-3 (No. 147): A = Cr, Mo and W

| compound | a (Å) | c (Å) | volume per formula unit (Å³) | A–O distance (Å) | energy of formation (kJ/mol) |
| --- | --- | --- | --- | --- | --- |
| Li2CrP2O8 | 4.748 | 7.140 | 139.4 | 1.90 | -2999 |
| Li2MoP2O8 | 4.854 | 7.211 | 147.1 | 2.02 | -3002 |
| Li2WP2O8 | 4.856 | 7.239 | 147.8 | 2.03 | -2981 |

* * *

# LiMP4O12 in Pbcn (No. 60): M = Cr, Mo and W (±0.7 kcal/mol per atom)

{"compound": "LiCrP4O12", "a (Å)": "12.537", "b (Å)": "8.192", "c (Å)": "9.040", "volume per formula unit (Å³)": "232.1", "M–O distance (Å)": "1.95", "energy of formation (kcal/mol)": "-1032"}
{"compound": "LiMoP4O12", "a (Å)": "12.789", "b (Å)": "8.181", "c (Å)": "9.393", "volume per formula unit (Å³)": "245.7", "M–O distance (Å)": "2.09", "energy of formation (kcal/mol)": "-981"}
{"compound": "LiWP4O12", "a (Å)": "12.839", "b (Å)": "8.163", "c (Å)": "9.376", "volume per formula unit (Å³)": "245.7", "M–O distance (Å)": "2.10", "energy of formation (kcal/mol)": "-951"}